Relaxed crystal structure (calculated, ±3 kJ/mol per atom)

### WO2F
Space group P4/mmm (No. 123), 4 atoms in the conventional cell
Cell: a = 3.773 Å, c = 4.018 Å
W ×1 at 0.0000 0.0000 0.5000; neighbours 4 O at 1.89 Å, 2 F at 2.01 Å
O ×2 at 0.0000 0.5000 0.5000; neighbours 2 W at 1.89 Å
F ×1 at 0.0000 0.0000 0.0000; neighbours 2 W at 2.01 Å
Volume 57.2 Å³ per formula unit, formation energy -847 kJ/mol


Relaxed crystal structure (±0.03 eV/atom)

### WO2F2
Space group Pmc2_1 (No. 26), 10 atoms in the conventional cell
Cell: a = 6.459 Å, b = 3.891 Å, c = 7.719 Å
W ×2 at 0.5000 0.9436 0.0096
O ×2 at 0.5000 0.4984 0.0313
O ×2 at 0.5000 0.0064 0.2850
F ×4 at 0.7778 0.0222 0.0485
Volume 97.0 Å³ per formula unit, formation energy -2.417 eV/atom